## Lowest-energy products of mixtures of solids, 0 K (computed)

AlCl3 + Pm → Al + PmCl3
Formation energies (kcal/mol): AlCl3 -170; Pm 0; Al 0; PmCl3 -232.
ΔE = 1×(0) + 1×(-232) − 1×(-170) − 1×(0) = -62 ± 2 kcal/mol

NdF3 + FeF3: no products of lower energy found

* * *

Sm2S3 + Li2S: no products of lower energy found

NdI3 + FeI2: no products of lower energy found

ReCl4 + SnCl4: no products of lower energy found

* * *

PI3 + In -> P + InI3   −2.08 ± 0.1 eV
WO3 + UO3: no products of lower energy found
LaI3 + AlI3: no products of lower energy found
BeCl2 + VCl5: no products of lower energy found
3 PtTe + 3 Mn -> 2 MnPt + MnTe + PtTe2   −2.85 ± 0.3 eV
Dy2S3 + Np2S5: no products of lower energy found
SbI3 + 3 Rb -> Sb + 3 RbI   −9.06 ± 0.14 eV
MoF6 + HoF3: no products of lower energy found
HgTe + Y2Te3: no products of lower energy found
YF3 + XeF6: no products of lower energy found

* * *

Hf3N4 + NH3: no products of lower energy found
PtF4 + 4 EuF2 ⟶ Pt + 4 EuF3   -241 ± 8 kcal/mol
Ta3N5 + GaN: no products of lower energy found
HfO2 + GeO2 ⟶ HfGeO4   -5 ± 2 kcal/mol
NaF + Rh: no products of lower energy found
ZrCl4 + EuCl3: no products of lower energy found